Relaxed crystal structures (calculated, ±1.2 kcal/mol per atom)

### Na2HgSbF6
Space group Cm (No. 8), 20 atoms in the conventional cell
Cell: a = 8.761 Å, b = 8.614 Å, c = 6.181 Å, β = 134.82 °
Na ×4 at 0.3682 0.2660 0.4182
Hg ×2 at 0.3866 0.0000 0.9365
Sb ×2 at 0.4993 0.5000 0.0486
F ×4 at 0.0799 0.1722 0.3496
F ×2 at 0.2362 0.5000 0.2891
F ×4 at 0.5809 0.3274 0.9103
F ×2 at 0.3204 0.0000 0.3699
Volume 165.4 Å³ per formula unit, formation energy -519 kcal/mol

### Co3P2O14
Space group C2 (No. 5), 38 atoms in the conventional cell
Cell: a = 8.379 Å, b = 13.730 Å, c = 5.926 Å, β = 134.95 °
Co ×2 at 0.0000 0.7119 0.5000
Co ×2 at 0.5000 0.7980 0.5000
Co ×2 at 0.0000 0.9715 0.5000
P ×2 at 0.0000 0.7536 0.0000
P ×2 at 0.5000 0.7522 0.0000
O ×4 at 0.9487 0.6854 0.1471
O ×4 at 0.1982 0.8229 0.2485
O ×4 at 0.3015 0.6840 0.7502
O ×4 at 0.4500 0.8215 0.1480
O ×2 at 0.0000 0.8333 0.5000
O ×2 at 0.5000 0.6808 0.5000
O ×4 at 0.7311 0.9934 0.3414
O ×4 at 0.1619 0.9920 0.9041
Volume 241.2 Å³ per formula unit, formation energy -380 kcal/mol

### Ho6Cr4Al43
Space group P6_3/mcm (No. 193), 106 atoms in the conventional cell
Cell: a = 10.838 Å, c = 17.524 Å
Ho ×12 at 0.4696 0.0000 0.4047
Al ×24 at 0.2332 0.3921 0.3355
Al ×12 at 0.8434 0.0000 0.8850
Al ×12 at 0.7481 0.0000 0.4702
Al ×12 at 0.4525 0.5970 0.2500
Al ×12 at 0.2469 0.4938 0.5000
Al ×8 at 0.3333 0.6667 0.3730
Al ×6 at 0.8544 0.0000 0.2500
Cr ×6 at 0.2671 0.0000 0.2500
Cr ×2 at 0.0000 0.0000 0.5000
Volume 891.3 Å³ per formula unit, formation energy -355 kcal/mol

### Li2MnSi4O11
Space group C2/c (No. 15), 72 atoms in the conventional cell
Cell: a = 10.375 Å, b = 9.417 Å, c = 7.995 Å, β = 100.94 °
Li ×4 at 0.5000 0.4297 0.7500
Li ×4 at 0.5000 0.1532 0.7500
Mn ×4 at 0.2500 0.7500 0.0000
Si ×8 at 0.7112 0.9388 0.8419
Si ×8 at 0.5415 0.7061 0.9405
O ×8 at 0.8508 0.9029 0.9622
O ×8 at 0.7065 0.8732 0.6574
O ×8 at 0.6925 0.1084 0.8278
O ×8 at 0.5955 0.8648 0.9266
O ×8 at 0.5686 0.3042 0.9423
O ×4 at 0.5000 0.6370 0.7500
Volume 191.7 Å³ per formula unit, formation energy -1151 kcal/mol